## Relaxed crystal structures (calculated, machine-learned potential, ±3 kJ/mol per atom)

CuTi2S4
Space group P2/m (No. 10), 7 atoms in the conventional cell
Cell: a = 5.733 Å, b = 3.387 Å, c = 6.067 Å, β = 90.78 °
Ti ×1 at 0.5000 0.5000 0.0000
Ti ×1 at 0.0000 0.0000 0.5000
Cu ×1 at 0.5000 0.0000 0.5000
S ×2 at 0.2321 0.5000 0.3234
S ×2 at 0.2605 0.0000 0.8312
Volume 117.8 Å³ per formula unit, formation energy -794 kJ/mol

---

Cu7Ti10S20
Space group Cm (No. 8), 74 atoms in the conventional cell
Cell: a = 12.825 Å, b = 3.421 Å, c = 29.578 Å, β = 98.76 °
Ti ×2 at 0.4980 0.5000 0.9969
Ti ×2 at 0.9992 0.5000 0.8991
Ti ×2 at 0.9975 0.0000 0.8005
Ti ×2 at 0.0012 0.5000 0.6990
Ti ×2 at 0.9977 0.5000 0.5007
Ti ×2 at 0.9997 0.0000 0.5998
Ti ×2 at 0.0008 0.0000 0.3999
Ti ×2 at 0.9992 0.5000 0.3011
Ti ×2 at 0.9999 0.0000 0.2016
Ti ×2 at 0.0004 0.5000 0.1001
Cu ×2 at 0.2876 0.0000 0.6841
Cu ×2 at 0.2112 0.0000 0.8147
Cu ×2 at 0.7872 0.0000 0.3849
Cu ×2 at 0.2115 0.5000 0.5157
Cu ×2 at 0.7145 0.5000 0.2196
Cu ×2 at 0.7162 0.0000 0.1145
Cu ×2 at 0.7155 0.5000 0.0111
S ×2 at 0.1169 0.5000 0.9720
S ×2 at 0.1135 0.0000 0.8743
S ×2 at 0.3871 0.5000 0.9250
S ×2 at 0.1142 0.5000 0.7729
S ×2 at 0.3845 0.0000 0.8255
S ×2 at 0.1141 0.0000 0.6739
S ×2 at 0.8843 0.0000 0.7263
S ×2 at 0.1133 0.5000 0.5753
S ×2 at 0.8860 0.5000 0.6245
S ×2 at 0.1147 0.0000 0.4736
S ×2 at 0.8850 0.0000 0.5260
S ×2 at 0.1137 0.5000 0.3749
S ×2 at 0.8838 0.5000 0.4270
S ×2 at 0.1133 0.0000 0.2769
S ×2 at 0.8851 0.0000 0.3251
S ×2 at 0.6184 0.0000 0.1754
S ×2 at 0.8870 0.5000 0.2259
S ×2 at 0.6178 0.5000 0.0733
S ×2 at 0.8892 0.0000 0.1263
S ×2 at 0.8888 0.5000 0.0257
Volume 641.3 Å³ per formula unit, formation energy -4308 kJ/mol

* * *

## Relaxed crystal structure

### CuTiVS4
Space group Imma (No. 74), 28 atoms in the conventional cell
Cell: a = 6.994 Å, b = 7.007 Å, c = 9.941 Å
Ti ×4 at 0.0000 0.0000 0.5000
V ×4 at 0.2500 0.2500 0.7500
Cu ×4 at 0.5000 0.7500 0.6271
S ×8 at 0.2400 0.7500 0.4943
S ×8 at 0.0000 0.5122 0.2564
Volume 121.8 Å³ per formula unit, formation energy -753 kJ/mol